# Relaxed crystal structure (computed, ±5 kJ/mol per atom)

B4Si
Space group R-3m (No. 166), 45 atoms in the conventional cell
Cell: a = 6.203 Å, c = 12.452 Å
Si ×6 at 0.3333 0.6667 0.9943; neighbours 3 B at 2.00 Å, 1 Si at 2.15 Å
Si ×3 at 0.3333 0.6667 0.1667; neighbours 2 Si at 2.15 Å
B ×18 at 0.9678 0.4839 0.3070; neighbours 5 B at 1.75–1.86 Å, 1 Si at 2.00 Å
B ×18 at 0.1276 0.5638 0.5494; neighbours 6 B at 1.83–1.91 Å
Volume 46.1 Å³ per formula unit, formation energy 130 kJ/mol